Relaxed crystal structures (calculated, ±3 kJ/mol per atom)

### RbSrCl3
Space group Pm-3m (No. 221), 5 atoms in the conventional cell
Cell: a = 5.596 Å
Rb ×1 at 0.0000 0.0000 0.0000; neighbours 12 Cl at 3.96 Å
Sr ×1 at 0.5000 0.5000 0.5000; neighbours 6 Cl at 2.80 Å
Cl ×3 at 0.0000 0.5000 0.5000; neighbours 2 Sr at 2.80 Å, 4 Rb at 3.96 Å
Volume 175.2 Å³ per formula unit, formation energy -1240 kJ/mol

### NdNO6
Space group P-1 (No. 2), 16 atoms in the conventional cell
Cell: a = 4.458 Å, b = 6.639 Å, c = 7.212 Å, α = 65.27 °, β = 79.63 °, γ = 81.99 °
Nd ×2 at 0.7964 0.0591 0.2782; neighbours 11 O at 2.38–3.09 Å
N ×2 at 0.3264 0.3449 0.8956; neighbours 3 O at 1.23–1.29 Å
O ×2 at 0.1936 0.5287 0.8126; neighbours 1 N at 1.23 Å, 1 Nd at 2.54 Å
O ×2 at 0.8762 0.5485 0.5054; neighbours 1 O at 1.21 Å, 1 Nd at 3.09 Å
O ×2 at 0.3045 0.8944 0.3921; neighbours 1 O at 1.50 Å, 3 Nd at 2.44–2.50 Å
O ×2 at 0.2616 0.1367 0.3526; neighbours 1 O at 1.50 Å, 3 Nd at 2.38–2.41 Å
O ×2 at 0.5887 0.3219 0.9344; neighbours 1 N at 1.23 Å, 1 Nd at 2.61 Å
O ×2 at 0.1828 0.1711 0.9413; neighbours 1 N at 1.29 Å, 2 Nd at 2.60 Å
Volume 95.1 Å³ per formula unit, formation energy -1002 kJ/mol